# Relaxed crystal structure (computed, ±0.03 eV per atom)

LiBa2CoCu2SmO7
Space group Cm (No. 8), 28 atoms in the conventional cell
Cell: a = 24.634 Å, b = 3.827 Å, c = 3.964 Å, β = 97.33 °
Ba ×2 at 0.2207 0.5000 0.6440; neighbours 9 O at 2.66–3.61 Å
Ba ×2 at 0.5575 0.0000 0.5185; neighbours 10 O at 2.77–3.00 Å
Li ×2 at 0.2986 0.0000 0.2211; neighbours 4 O at 1.88–2.21 Å
Sm ×2 at 0.4099 0.0000 0.4014; neighbours 8 O at 2.35–2.56 Å
Co ×2 at 0.6443 0.5000 0.0870; neighbours 4 O at 1.81–1.98 Å
Cu ×2 at 0.3458 0.5000 0.8387; neighbours 4 O at 1.91–1.98 Å
Cu ×2 at 0.4756 0.5000 0.9533; neighbours 5 O at 1.93–2.31 Å
O ×2 at 0.3452 0.0000 0.8437; neighbours 2 Cu at 1.91 Å, 1 Li at 2.00 Å, 2 Sm at 2.52–2.56 Å, 2 Ba at 3.61 Å
O ×2 at 0.4654 0.0000 0.9450; neighbours 2 Cu at 1.93 Å, 2 Sm at 2.40 Å, 2 Ba at 3.00 Å
O ×2 at 0.2219 0.0000 0.1497; neighbours 1 Li at 1.88 Å, 1 Co at 1.90 Å, 4 Ba at 2.74–2.77 Å
O ×2 at 0.5702 0.5000 0.0285; neighbours 1 Co at 1.81 Å, 1 Cu at 2.31 Å, 4 Ba at 2.77 Å
O ×2 at 0.3419 0.5000 0.3356; neighbours 2 Cu at 1.98 Å, 2 Li at 2.21 Å, 2 Sm at 2.53 Å, 1 Ba at 3.37 Å
O ×2 at 0.4657 0.5000 0.4456; neighbours 2 Cu at 2.00 Å, 2 Sm at 2.35 Å, 2 Ba at 2.95 Å
O ×2 at 0.6452 0.5000 0.5881; neighbours 2 Co at 1.98 Å, 4 Ba at 2.66–2.87 Å
Volume 185.3 Å³ per formula unit, formation energy -29.73 eV per formula unit